Relaxed crystal structures (calculated, machine-learned potential, ±0.05 eV/atom)

### Li6V3Sb3O16
Space group P1 (No. 1), 28 atoms in the conventional cell
Cell: a = 5.974 Å, b = 5.989 Å, c = 9.865 Å, α = 88.95 °, β = 89.33 °, γ = 60.56 °
Li ×1 at 0.6444 0.6476 0.4873
Li ×1 at 0.6818 0.6886 0.1112
Li ×1 at 0.9988 0.9690 0.0079
Li ×1 at 0.9792 0.0119 0.5004
Li ×1 at 0.3415 0.3288 0.9806
Li ×1 at 0.3353 0.3258 0.6089
V ×1 at 0.6359 0.2353 0.2626
V ×1 at 0.8392 0.8254 0.7823
V ×1 at 0.1107 0.6896 0.3053
Sb ×1 at 0.8402 0.3300 0.7883
Sb ×1 at 0.3438 0.8263 0.7856
Sb ×1 at 0.1741 0.1662 0.2835
O ×1 at 0.8429 0.3058 0.3890
O ×1 at 0.5212 0.5080 0.6754
O ×1 at 0.6687 0.6548 0.8989
O ×1 at 0.0125 0.0036 0.6794
O ×1 at 0.9886 0.0064 0.1874
O ×1 at 0.2953 0.8466 0.3923
O ×1 at 0.9838 0.5033 0.6824
O ×1 at 0.5164 0.9710 0.6800
O ×1 at 0.1611 0.1416 0.8996
O ×1 at 0.8558 0.8152 0.4054
O ×1 at 0.4943 0.0369 0.1788
O ×1 at 0.0312 0.4933 0.1792
O ×1 at 0.3354 0.3399 0.3895
O ×1 at 0.7031 0.1456 0.8923
O ×1 at 0.5017 0.4971 0.1681
O ×1 at 0.1635 0.6859 0.8905
Volume 307.3 Å³ per formula unit, formation energy −2.156 eV/atom

### Ca2PdWO6
Space group C2/m (No. 12), 20 atoms in the conventional cell
Cell: a = 9.554 Å, b = 5.559 Å, c = 5.596 Å, β = 124.45 °
Ca ×4 at 0.2484 0.5000 0.2264
Pd ×2 at 0.0000 0.5000 0.5000
W ×2 at 0.0000 0.0000 0.0000
O ×4 at 0.7272 0.5000 0.3409
O ×8 at 0.9353 0.2396 0.1648
Volume 122.5 Å³ per formula unit, formation energy −2.345 eV/atom

### Cs3LiI4
Space group P2_1/m (No. 11), 16 atoms in the conventional cell
Cell: a = 5.099 Å, b = 9.041 Å, c = 16.923 Å, β = 98.27 °
Cs ×2 at 0.3764 0.7500 0.2389
Cs ×2 at 0.7172 0.7500 0.9568
Cs ×2 at 0.5000 0.0000 0.5000
Li ×2 at 0.8776 0.2500 0.2406
I ×2 at 0.9555 0.7500 0.4060
I ×4 at 0.8285 0.0030 0.1379
I ×2 at 0.5879 0.7500 0.6871
Volume 386.1 Å³ per formula unit, formation energy −1.676 eV/atom

### CuHoO2
Space group P6_3/mmc (No. 194), 8 atoms in the conventional cell
Cell: a = 3.510 Å, c = 11.367 Å
Ho ×2 at 0.0000 0.0000 0.5000
Cu ×2 at 0.6667 0.3333 0.7500
O ×4 at 0.6667 0.3333 0.5898
Volume 60.6 Å³ per formula unit, formation energy −2.684 eV/atom

### LiMg6Sn
Space group Amm2 (No. 38), 16 atoms in the conventional cell
Cell: a = 5.060 Å, b = 6.344 Å, c = 10.931 Å
Li ×2 at 0.5000 0.5000 0.1674
Mg ×4 at 0.0000 0.2515 0.0851
Mg ×2 at 0.0000 0.5000 0.8321
Mg ×4 at 0.5000 0.2516 0.9174
Mg ×2 at 0.5000 0.5000 0.6651
Sn ×2 at 0.0000 0.5000 0.3305
Volume 175.5 Å³ per formula unit, formation energy −0.086 eV/atom

### CsTaV2O8
Space group P2_1/m (No. 11), 48 atoms in the conventional cell
Cell: a = 8.926 Å, b = 5.634 Å, c = 16.549 Å, β = 105.34 °
Cs ×2 at 0.4931 0.7500 0.8875
Cs ×2 at 0.0409 0.7500 0.6244
Ta ×2 at 0.5923 0.7500 0.6503
Ta ×2 at 0.9234 0.7500 0.8460
V ×2 at 0.7104 0.2500 0.5377
V ×2 at 0.7917 0.2500 0.9445
V ×2 at 0.1653 0.2500 0.8440
V ×2 at 0.3982 0.2500 0.7124
O ×4 at 0.6609 0.5058 0.5855
O ×2 at 0.6217 0.2500 0.4321
O ×4 at 0.5059 0.5069 0.7129
O ×2 at 0.7859 0.7500 0.7354
O ×4 at 0.0595 0.5074 0.8106
O ×2 at 0.9246 0.2500 0.0401
O ×4 at 0.8086 0.5029 0.8847
O ×2 at 0.8967 0.2500 0.5494
O ×2 at 0.6179 0.2500 0.9571
O ×2 at 0.2243 0.2500 0.9445
O ×2 at 0.3369 0.2500 0.8065
O ×2 at 0.2483 0.2500 0.6328
Volume 200.6 Å³ per formula unit, formation energy −2.627 eV/atom